Crystal structures (calculated, from a machine-learned potential, ±1.2 kcal/mol per atom)

CuH2N2F4
Space group P1 (No. 1), 18 atoms in the conventional cell
Cell: a = 4.132 Å, b = 5.291 Å, c = 12.803 Å, α = 85.19 °, β = 89.81 °, γ = 89.98 °
Cu ×1 at 0.4449 0.4976 0.0028
Cu ×1 at 0.9451 0.9979 0.9976
H ×1 at 0.7722 0.7377 0.5112
H ×1 at 0.3979 0.2404 0.4897
H ×1 at 0.2725 0.7660 0.4880
H ×1 at 0.8977 0.2631 0.5106
N ×1 at 0.2077 0.4409 0.2077
N ×1 at 0.6090 0.0969 0.7131
N ×1 at 0.7097 0.0574 0.7920
N ×1 at 0.1085 0.4043 0.2871
F ×1 at 0.5780 0.6781 0.5452
F ×1 at 0.5915 0.1964 0.4548
F ×1 at 0.0788 0.8254 0.4541
F ×1 at 0.0906 0.3068 0.5455
F ×1 at 0.2729 0.8036 0.9403
F ×1 at 0.6250 0.1888 0.0603
F ×1 at 0.7717 0.6920 0.0600
F ×1 at 0.1260 0.3068 0.9401
Volume 139.5 Å³ per formula unit, formation energy -275 kcal/mol

Na2BiNbO6
Space group Fm-3m (No. 225), 40 atoms in the conventional cell
Cell: a = 7.999 Å
Na ×8 at 0.7500 0.7500 0.7500
Nb ×4 at 0.0000 0.0000 0.0000
Bi ×4 at 0.5000 0.0000 0.0000
O ×24 at 0.7554 0.0000 0.0000
Volume 127.9 Å³ per formula unit, formation energy -438 kcal/mol
Same arrangement of atoms: Rb2AgRhF6, Na2CuScF6, Sr2SmCrO6, Rb2ScAuCl6

Cu7Cd8P30
Space group P1 (No. 1), 45 atoms in the conventional cell
Cell: a = 7.346 Å, b = 7.347 Å, c = 18.078 Å, α = 89.69 °, β = 89.90 °, γ = 60.22 °
Cd ×1 at 0.7428 0.1296 0.4645
Cd ×1 at 0.4167 0.7929 0.8037
Cd ×1 at 0.3088 0.3526 0.2535
Cd ×1 at 0.9994 0.0019 0.5935
Cd ×1 at 0.6848 0.6603 0.9303
Cd ×1 at 0.4540 0.0926 0.1332
Cd ×1 at 0.1259 0.7480 0.4672
Cd ×1 at 0.7975 0.4125 0.8019
Cu ×1 at 0.3313 0.3301 0.6682
Cu ×1 at 0.0043 0.9935 0.0011
Cu ×1 at 0.6630 0.6647 0.3341
Cu ×1 at 0.4994 0.4860 0.1284
Cu ×1 at 0.1420 0.1442 0.4638
Cu ×1 at 0.8135 0.8075 0.7981
Cu ×1 at 0.0256 0.4801 0.1309
P ×1 at 0.6634 0.1679 0.9571
P ×1 at 0.3214 0.8410 0.2909
P ×1 at 0.9904 0.5047 0.6240
P ×1 at 0.1767 0.6518 0.9597
P ×1 at 0.8356 0.3240 0.2897
P ×1 at 0.5048 0.9894 0.6243
P ×1 at 0.3352 0.3323 0.7964
P ×1 at 0.0037 0.9932 0.1289
P ×1 at 0.6654 0.6673 0.4623
P ×1 at 0.1740 0.1679 0.9601
P ×1 at 0.8302 0.8384 0.2886
P ×1 at 0.5019 0.5025 0.6250
P ×1 at 0.4991 0.4871 0.0015
P ×1 at 0.1543 0.1606 0.3355
P ×1 at 0.8251 0.8234 0.6693
P ×1 at 0.1599 0.6546 0.8381
P ×1 at 0.8417 0.3191 0.1685
P ×1 at 0.4894 0.9909 0.5028
P ×1 at 0.6607 0.1553 0.8358
P ×1 at 0.3267 0.8256 0.1698
P ×1 at 0.9898 0.4910 0.5027
P ×1 at 0.1752 0.1722 0.8395
P ×1 at 0.8471 0.8233 0.1680
P ×1 at 0.5047 0.5066 0.5043
P ×1 at 0.0249 0.4849 0.0052
P ×1 at 0.6677 0.1639 0.3255
P ×1 at 0.3454 0.8250 0.6644
P ×1 at 0.4988 0.0091 0.9969
P ×1 at 0.1523 0.6849 0.3292
P ×1 at 0.8256 0.3456 0.6636
Volume 846.8 Å³ per formula unit, formation energy -161 kcal/mol